# Isostructural J2PuO4, J = K, Rb and Cs, I4/mmm (No. 139) (calculated, ±4 kJ/mol per atom)

compound  a (Å)  c (Å)   J–O distance (Å)  energy of formation (kJ/mol)
K2PuO4    4.285  12.982  2.68              -1702
Rb2PuO4   4.310  13.687  2.89              -1698
Cs2PuO4   4.353  14.618  3.10              -1704

---

# Isostructural Cs2RbXBr6, X = Al, In and Tl, Fm-3m (No. 225) (±0.03 eV per atom)

| compound | a (Å) | X–Br distance (Å) | energy of formation (eV per formula unit) |
| --- | --- | --- | --- |
| Cs2RbAlBr6 | 11.278 | 2.48 | -17.73 |
| Cs2RbInBr6 | 11.567 | 2.64 | -16.41 |
| Cs2RbTlBr6 | 11.669 | 2.69 | -14.44 |

---

# Isostructural Cs2RbZCl6, Z = Ce, Nd, Eu, Tb and Dy, Fm-3m (No. 225)

| compound | a (Å) | volume per formula unit (Å³) | Z–Cl distance (Å) | energy of formation (eV per formula unit) |
| --- | --- | --- | --- | --- |
| Cs2RbCeCl6 | 11.519 | 382.2 | 2.72 | -24.45 |
| Cs2RbNdCl6 | 11.447 | 374.9 | 2.69 | -24.40 |
| Cs2RbEuCl6 | 11.374 | 367.8 | 2.65 | -23.53 |
| Cs2RbTbCl6 | 11.323 | 362.9 | 2.62 | -24.58 |
| Cs2RbDyCl6 | 11.297 | 360.4 | 2.61 | -24.69 |

---

# Isostructural Cs2RbECl6, E = La, Pr, Sm, Gd, Er, Tm and Lu, Fm-3m (No. 225)

compound    a (Å)   E–Cl distance (Å)  formation energy from the elements (eV per formula unit)
Cs2RbLaCl6  11.579  2.75               -24.43
Cs2RbPrCl6  11.483  2.70               -24.34
Cs2RbSmCl6  11.398  2.66               -24.45
Cs2RbGdCl6  11.355  2.64               -24.49
Cs2RbErCl6  11.255  2.59               -24.79
Cs2RbTmCl6  11.223  2.58               -24.74
Cs2RbLuCl6  11.185  2.56               -24.68